## Crystal structures (computed, from a machine-learned potential, ±6 kJ/mol per atom)

Tm3Th
Space group I4/mmm (No. 139), 8 atoms in the conventional cell
Cell: a = 4.959 Å, c = 9.846 Å
Tm ×4; neighbours 8 Tm at 3.49 Å, 4 Th at 3.49 Å
Tm ×2; neighbours 8 Tm at 3.49 Å, 6 Th at 3.51–4.92 Å
Th ×2; neighbours 14 Tm at 3.49–4.92 Å, 4 Th at 4.96 Å
Volume 121.0 Å³ per formula unit, formation energy 4 kJ/mol

MgSm8Ti4O20
Space group P1 (No. 1), 33 atoms in the conventional cell
Cell: a = 3.729 Å, b = 7.360 Å, c = 15.741 Å, α = 93.14 °, β = 92.65 °, γ = 90.08 °
Sm ×1; neighbours 7 O at 2.31–2.60 Å
Sm ×1; neighbours 7 O at 2.34–2.63 Å
Sm ×1; neighbours 6 O at 2.23–2.41 Å
Sm ×1; neighbours 6 O at 2.18–2.54 Å
Sm ×1; neighbours 8 O at 2.36–3.16 Å
Sm ×1; neighbours 8 O at 2.35–2.94 Å
Sm ×1; neighbours 6 O at 2.20–2.45 Å
Sm ×1; neighbours 8 O at 2.33–3.22 Å
Mg ×1; neighbours 5 O at 1.88–2.15 Å
Ti ×1; neighbours 6 O at 1.85–2.11 Å
Ti ×1; neighbours 6 O at 1.91–2.20 Å
Ti ×1; neighbours 6 O at 1.86–2.39 Å
Ti ×1; neighbours 6 O at 1.94–2.26 Å
O ×1; neighbours 4 Sm at 2.20–2.31 Å
O ×1; neighbours 3 Ti at 1.93–2.26 Å, 1 Sm at 2.54 Å
O ×1; neighbours 1 Ti at 2.02 Å, 3 Sm at 2.27–2.50 Å
O ×1; neighbours 1 Ti at 1.92 Å, 3 Sm at 2.33–2.36 Å
O ×1; neighbours 1 Ti at 1.85 Å, 3 Sm at 2.37–3.16 Å
O ×1; neighbours 1 Ti at 2.00 Å, 3 Sm at 2.39–2.47 Å
O ×1; neighbours 1 Ti at 2.03 Å, 3 Sm at 2.18–2.38 Å
O ×1; neighbours 1 Ti at 1.98 Å, 3 Sm at 2.41–2.44 Å
O ×1; neighbours 3 Ti at 1.91–2.39 Å, 1 Mg at 2.06 Å
O ×1; neighbours 1 Mg at 2.11 Å, 4 Sm at 2.42–2.63 Å
O ×1; neighbours 4 Sm at 2.26–2.36 Å
O ×1; neighbours 3 Ti at 1.94–2.20 Å, 1 Sm at 3.22 Å
O ×1; neighbours 2 Mg at 1.88–1.89 Å, 1 Ti at 2.19 Å, 2 Sm at 2.42–2.52 Å
O ×1; neighbours 1 Ti at 2.05 Å, 4 Sm at 2.28–2.94 Å
O ×1; neighbours 1 Ti at 1.86 Å, 3 Sm at 2.44–2.60 Å
O ×1; neighbours 1 Ti at 1.94 Å, 3 Sm at 2.34–2.36 Å
O ×1; neighbours 1 Ti at 2.01 Å, 3 Sm at 2.35 Å
O ×1; neighbours 1 Ti at 1.95 Å, 3 Sm at 2.29–2.45 Å
O ×1; neighbours 3 Ti at 2.01–2.11 Å, 1 Sm at 2.37 Å
O ×1; neighbours 1 Mg at 2.15 Å, 5 Sm at 2.37–2.92 Å
Volume 430.9 Å³ per formula unit, formation energy -11087 kJ/mol

CaMnF6
Space group R-3 (No. 148), 24 atoms in the conventional cell
Cell: a = 5.148 Å, c = 14.154 Å
Ca ×3; neighbours 6 F at 2.26 Å
Mn ×3; neighbours 6 F at 1.80 Å
F ×18; neighbours 1 Mn at 1.80 Å, 1 Ca at 2.26 Å
Volume 108.3 Å³ per formula unit, formation energy -2408 kJ/mol

Nd3I
Space group P6_3/mmc (No. 194), 8 atoms in the conventional cell
Cell: a = 6.825 Å, c = 5.698 Å
Nd ×6; neighbours 4 I at 3.41–3.46 Å
I ×2; neighbours 12 Nd at 3.41–3.46 Å
Volume 114.9 Å³ per formula unit, formation energy -81 kJ/mol

Sm2MnSi2
Space group C2/m (No. 12), 10 atoms in the conventional cell
Cell: a = 6.890 Å, b = 4.020 Å, c = 7.982 Å, β = 90.16 °
Sm ×4; neighbours 4 Si at 2.89–3.13 Å, 3 Mn at 3.34–3.37 Å, 9 Sm at 3.87–4.02 Å
Mn ×2; neighbours 6 Si at 2.41 Å, 6 Sm at 3.34–3.37 Å
Si ×4; neighbours 3 Mn at 2.41 Å, 1 Si at 2.66 Å, 4 Sm at 2.89–3.13 Å
Volume 110.5 Å³ per formula unit, formation energy -193 kJ/mol

K2FeCPO7
Space group P2_1/m (No. 11), 24 atoms in the conventional cell
Cell: a = 5.445 Å, b = 6.681 Å, c = 9.595 Å, β = 90.11 °
K ×4; neighbours 7 O at 2.50–3.13 Å
Fe ×2; neighbours 6 O at 1.95–2.09 Å
P ×2; neighbours 4 O at 1.53–1.56 Å
C ×2; neighbours 3 O at 1.23–1.31 Å
O ×2; neighbours 1 C at 1.23 Å, 2 K at 2.58 Å
O ×2; neighbours 1 C at 1.30 Å, 1 Fe at 2.08 Å, 2 K at 2.57 Å
O ×2; neighbours 1 C at 1.31 Å, 1 Fe at 2.01 Å, 2 K at 2.50 Å
O ×4; neighbours 1 P at 1.53 Å, 1 Fe at 2.09 Å, 2 K at 2.78–3.13 Å
O ×2; neighbours 1 P at 1.54 Å, 1 Fe at 1.97 Å, 2 K at 2.73 Å
O ×2; neighbours 1 P at 1.56 Å, 1 Fe at 1.95 Å, 2 K at 2.99 Å
Volume 174.5 Å³ per formula unit, formation energy -2465 kJ/mol

NiO2
Space group Fd-3m (No. 227), 48 atoms in the conventional cell
Cell: a = 7.837 Å
Ni ×16; neighbours 6 O at 1.87 Å
O ×32; neighbours 3 Ni at 1.87 Å
Volume 30.1 Å³ per formula unit, formation energy -229 kJ/mol

RuMoN3
Space group P-1 (No. 2), 20 atoms in the conventional cell
Cell: a = 5.387 Å, b = 6.879 Å, c = 7.947 Å, α = 65.03 °, β = 81.48 °, γ = 78.26 °
Mo ×2; neighbours 5 N at 1.80–2.12 Å, 1 Ru at 2.72 Å
Mo ×2; neighbours 5 N at 1.81–2.35 Å, 1 Mo at 2.74 Å, 1 Ru at 2.79 Å
Ru ×2; neighbours 5 N at 1.84–2.15 Å, 1 Mo at 2.79 Å
Ru ×2; neighbours 6 N at 1.89–2.16 Å, 1 Mo at 2.72 Å
N ×2; neighbours 2 Ru at 1.84–1.89 Å, 1 Mo at 2.03 Å
N ×2; neighbours 3 Mo at 2.00–2.12 Å, 1 Ru at 2.15 Å
N ×2; neighbours 1 Mo at 1.80 Å, 2 Ru at 2.12 Å
N ×2; neighbours 2 Mo at 2.00–2.03 Å, 2 Ru at 2.02 Å
N ×2; neighbours 2 Mo at 1.87–2.35 Å, 2 Ru at 1.90–2.16 Å
N ×2; neighbours 1 Mo at 1.81 Å, 2 Ru at 2.04–2.13 Å
Volume 65.2 Å³ per formula unit, formation energy 200 kJ/mol